Relaxed crystal structures (calculated, ±0.03 eV/atom)

LiNbWO7
Space group Cc (No. 9), 40 atoms in the conventional cell
Cell: a = 10.247 Å, b = 10.363 Å, c = 7.304 Å, β = 133.17 °
Li ×4 at 0.2357 0.8221 0.4382
Nb ×4 at 0.9816 0.9919 0.9822
W ×4 at 0.7205 0.7461 0.4655
O ×4 at 0.5063 0.2102 0.2474
O ×4 at 0.1905 0.1348 0.6373
O ×4 at 0.1959 0.1291 0.2656
O ×4 at 0.5017 0.8095 0.2566
O ×4 at 0.8261 0.1248 0.9134
O ×4 at 0.8163 0.1277 0.2599
O ×4 at 0.5256 0.4344 0.2839
Volume 141.4 Å³ per formula unit, formation energy -1.981 eV/atom

---

Nd2S3O17
Space group Cc (No. 9), 88 atoms in the conventional cell
Cell: a = 15.636 Å, b = 10.209 Å, c = 10.106 Å, β = 122.70 °
Nd ×4 at 0.1099 0.6329 0.0605
Nd ×4 at 0.8776 0.6260 0.4103
S ×4 at 0.9955 0.6249 0.2390
S ×4 at 0.8498 0.3014 0.2416
S ×4 at 0.1379 0.3032 0.2246
O ×4 at 0.9791 0.0411 0.5588
O ×4 at 0.6035 0.4116 0.0310
O ×4 at 0.7369 0.4748 0.4218
O ×4 at 0.2534 0.4859 0.0458
O ×4 at 0.8526 0.2875 0.0992
O ×4 at 0.1337 0.2904 0.3655
O ×4 at 0.8205 0.4370 0.2507
O ×4 at 0.1676 0.4382 0.2147
O ×4 at 0.9656 0.5433 0.0982
O ×4 at 0.0204 0.5368 0.3723
O ×4 at 0.0838 0.6999 0.2700
O ×4 at 0.9107 0.7057 0.2137
O ×4 at 0.9493 0.2693 0.3803
O ×4 at 0.0385 0.2704 0.0846
O ×4 at 0.2738 0.7110 0.2324
O ×4 at 0.7149 0.7119 0.2369
O ×4 at 0.5337 0.5089 0.5077
Volume 339.4 Å³ per formula unit, formation energy -1.551 eV/atom

---

KSn2F5
Space group P1 (No. 1), 144 atoms in the conventional cell
Cell: a = 7.142 Å, b = 7.168 Å, c = 58.273 Å, α = 90.52 °, β = 91.00 °, γ = 119.69 °
K: neighbours 7 to 10 F at 2.53–3.42 Å
Sn: neighbours 4 to 5 F at 1.94–2.56 Å
F: neighbours 1 to 3 Sn at 1.94–2.56 Å, 0 to 3 K at 2.53–3.42 Å
Volume 143.9 Å³ per formula unit, formation energy -2.530 eV/atom

---

LuMnO3
Space group P6_3cm (No. 185), 30 atoms in the conventional cell
Cell: a = 6.020 Å, c = 11.350 Å
Lu ×4 at 0.3333 0.6667 0.7315
Lu ×2 at 0.0000 0.0000 0.2764
Mn ×6 at 0.0000 0.3334 0.0008
O ×4 at 0.3333 0.6667 0.5221
O ×2 at 0.0000 0.0000 0.4754
O ×6 at 0.0000 0.6382 0.3365
O ×6 at 0.0000 0.6955 0.6654
Volume 59.4 Å³ per formula unit, formation energy -3.063 eV/atom